Mixtures of solids and their lowest-energy products at 0 K (calculated)

AuBr3 + Sm → Au + SmBr3   -789 ± 10 kJ/mol
Li2Se + HgSe: no products of lower energy found
In2Te3 + 2 Tm → 2 In + Tm2Te3   -593 ± 30 kJ/mol
2 AlN + 3 Er → ErAl2 + 2 ErN   -290 ± 60 kJ/mol

* * *

ScBr3 + MnBr2: no products of lower energy found

ReCl4 + AlCl3: no products of lower energy found

EuS + Pd: no products of lower energy found

* * *

3 SnF2 + 2 Sm ⟶ 3 Sn + 2 SmF3   -1339 ± 20 kJ/mol
6 MgF2 + 7 Dy ⟶ 4 DyF3 + 3 Mg2Dy   -119 ± 50 kJ/mol